Relaxed crystal structures (computed, ±0.05 eV/atom)

Na6Ga5H15Si7O32
Space group P1 (No. 1), 65 atoms in the conventional cell
Cell: a = 8.529 Å, b = 9.089 Å, c = 9.484 Å, α = 92.18 °, β = 91.36 °, γ = 91.60 °
Na: neighbours 4 to 6 O at 2.13–2.65 Å
Ga: neighbours 4 to 5 O at 1.75–2.08 Å
Si: neighbours 4 O at 1.58–1.68 Å
H: neighbours 1 O at 0.96–1.01 Å
O: neighbours 0 to 2 Si at 1.58–1.68 Å, 0 to 2 Ga at 1.75–2.08 Å, 0 to 2 Na at 2.13–2.65 Å, 0 to 2 H at 0.96–1.01 Å
Volume 734.2 Å³ per formula unit, formation energy -2.121 eV/atom

---

Li2MgAu
Space group I4/mmm (No. 139), 8 atoms in the conventional cell
Cell: a = 3.973 Å, c = 8.217 Å
Li ×4 at 0.0000 0.5000 0.2500; neighbours 4 Li at 2.81 Å, 4 Au at 2.86 Å, 4 Mg at 2.86 Å
Mg ×2 at 0.5000 0.5000 0.5000; neighbours 4 Au at 2.81 Å, 8 Li at 2.86 Å
Au ×2 at 0.5000 0.5000 0.0000; neighbours 4 Mg at 2.81 Å, 8 Li at 2.86 Å
Volume 64.9 Å³ per formula unit, formation energy -0.328 eV/atom
Same arrangement of atoms: NaCd2Tl, Pd2CuAu, NaIn2Pb, CdHgTl2

---

Relaxed crystal structure (±0.03 eV/atom)

### AgMgNiO2
Space group R3m (No. 160), 15 atoms in the conventional cell
Cell: a = 3.046 Å, c = 23.492 Å
Mg ×3; neighbours 3 O at 1.94 Å
Ni ×3; neighbours 6 O at 1.94–2.35 Å
Ag ×3; neighbours 1 O at 2.17 Å
O ×3; neighbours 3 Mg at 1.94 Å, 3 Ni at 2.35 Å
O ×3; neighbours 3 Ni at 1.94 Å, 1 Ag at 2.17 Å
Volume 62.9 Å³ per formula unit, formation energy -1.218 eV/atom
Same arrangement of atoms: MgFeAuO2, AgMgFeO2